Crystal structures of MgMo2O4 (computed, ±1.1 kcal/mol)

A) Pnma, 69.0 Å³ per formula unit, energy above the lowest 8.6 kcal/mol; a = 9.591 Å, b = 2.773 Å, c = 10.380 Å
   Mg: 7 O at 2.14–2.18 Å
   Mo: 6 O at 2.02–2.26 Å, 4 Mo at 2.60–2.77 Å
   O: 3 Mo at 2.02–2.26 Å, 1 to 2 Mg at 2.14–2.18 Å

B) Cmcm, 68.4 Å³ per formula unit, energy above the lowest 6.6 kcal/mol; a = 2.778 Å, b = 9.572 Å, c = 10.288 Å
   Mg: 6 O at 2.01–2.14 Å
   Mo: 6 O at 2.04–2.15 Å, 4 Mo at 2.60–2.78 Å
   O: 2 to 4 Mo at 2.04–2.15 Å, 0 to 2 Mg at 2.01–2.14 Å

C) P1, 74.7 Å³ per formula unit, energy above the lowest 0.0 kcal/mol; a = 4.964 Å, b = 5.617 Å, c = 11.050 Å, α = 76.0 °, β = 89.6 °, γ = 89.5 °
   Mg: 6 O at 1.98–2.27 Å
   Mo: 6 O at 2.05–2.23 Å, 3 Mo at 2.47–2.64 Å
   O: 1 to 2 Mg at 1.98–2.27 Å, 3 Mo at 2.05–2.23 Å


Crystal structures of MgMo2O5 (±5 kJ/mol)

a) Pm, 88.7 Å³ per formula unit, relative energy 0.0 kJ/mol; a = 5.207 Å, b = 2.902 Å, c = 11.753 Å, β = 92.7 °
   Mg: 5 to 7 O at 1.99–2.55 Å
   Mo: 5 to 6 O at 1.75–2.22 Å, 0 to 2 Mo at 2.57 Å
   O: 1 to 3 Mo at 1.75–2.22 Å, 0 to 2 Mg at 1.99–2.55 Å
b) Cmcm, 108.9 Å³ per formula unit, relative energy 109.4 kJ/mol; a = 3.755 Å, b = 10.427 Å, c = 11.121 Å
   Mg: 6 O at 2.02–2.21 Å
   Mo: 5 O at 1.71–2.08 Å
   O: 1 to 2 Mg at 2.02–2.21 Å, 1 to 3 Mo at 1.71–2.08 Å


Crystal structures of MgMo2O6 (±6 kJ/mol)

a) Pmn2_1, 100.6 Å³ per formula unit, relative energy 0.0 kJ/mol
   Mg: 6 O at 2.03–2.34 Å
   Mo: 6 O at 1.91–1.97 Å
   O: 2 Mo at 1.91–1.97 Å, 1 Mg at 2.03–2.34 Å

b) Pm, 110.5 Å³ per formula unit, relative energy 32.5 kJ/mol
   Mg: 5 O at 2.01–2.23 Å
   Mo: 6 O at 1.71–2.23 Å
   O: 1 to 3 Mo at 1.71–2.23 Å, 0 to 2 Mg at 2.01–2.23 Å

c) Amm2, 99.7 Å³ per formula unit, relative energy 83.6 kJ/mol
   Mg: 6 O at 1.99–2.23 Å
   Mo: 6 O at 1.66–2.32 Å
   O: 0 to 2 Mg at 1.99–2.23 Å, 1 to 3 Mo at 1.66–2.32 Å

d) Amm2, 111.6 Å³ per formula unit, relative energy 79.3 kJ/mol
   Mg: 5 O at 1.95–2.01 Å
   Mo: 5 O at 1.65–2.05 Å
   O: 0 to 2 Mg at 1.95–2.01 Å, 1 to 2 Mo at 1.65–2.05 Å


Crystal structures of MgMo2O7

1) P2_1/c, 156.6 Å³ per formula unit, energy above the lowest 0.0 kJ/mol; a = 8.122 Å, b = 5.696 Å, c = 14.973 Å, β = 115.3 °
   Mg: 6 O at 2.03–2.10 Å
   Mo: 4 O at 1.70–1.89 Å
   O: 1 to 2 Mo at 1.70–1.89 Å, 0 to 2 Mg at 2.03–2.10 Å
2) P2_1, 156.8 Å³ per formula unit, energy above the lowest 87.5 kJ/mol; a = 6.805 Å, b = 6.514 Å, c = 7.252 Å, β = 102.7 °
   Mg: 5 O at 1.99–2.21 Å
   Mo: 4 O at 1.69–1.92 Å
   O: 1 to 2 Mo at 1.69–1.92 Å, 0 to 2 Mg at 1.99–2.21 Å


Crystal structures of MgMo2P2O10 (±2 kcal/mol)

a) P-1, 176.2 Å³ per formula unit, energy above the lowest 4.6 kcal/mol; a = 5.111 Å, b = 5.523 Å, c = 7.220 Å, α = 111.5 °, β = 109.6 °, γ = 91.3 °
   Mg: 6 O at 2.04–2.11 Å
   Mo: 6 O at 1.85–2.09 Å
   P: 4 O at 1.51–1.55 Å
   O: 1 to 2 Mo at 1.85–2.09 Å, 0 to 1 Mg at 2.04–2.11 Å, 0 to 1 P at 1.51–1.55 Å
b) P-1, 176.7 Å³ per formula unit, energy above the lowest 28.9 kcal/mol; a = 4.122 Å, b = 6.516 Å, c = 6.603 Å, α = 89.1 °, β = 86.0 °, γ = 87.2 °
   Mg: 6 O at 2.00–2.17 Å
   Mo: 6 O at 1.83–2.35 Å
   P: 4 O at 1.50–1.55 Å
   O: 0 to 1 P at 1.50–1.55 Å, 1 to 2 Mo at 1.83–2.35 Å, 0 to 1 Mg at 2.00–2.17 Å
c) P1, 182.1 Å³ per formula unit, energy above the lowest 0.0 kcal/mol; a = 5.261 Å, b = 5.444 Å, c = 7.203 Å, α = 107.8 °, β = 107.8 °, γ = 96.6 °
   Mg: 5 O at 1.93–2.17 Å
   Mo: 6 O at 1.82–2.13 Å
   P: 4 O at 1.51–1.56 Å
   O: 1 to 2 Mo at 1.82–2.13 Å, 0 to 1 Mg at 1.93–2.17 Å, 0 to 1 P at 1.51–1.56 Å
d) Cm, 171.4 Å³ per formula unit, energy above the lowest 25.3 kcal/mol; a = 9.537 Å, b = 9.200 Å, c = 3.915 Å, β = 93.5 °
   Mg: 6 O at 1.98–2.58 Å
   Mo: 6 O at 1.90–2.12 Å
   P: 4 O at 1.51–1.55 Å
   O: 0 to 1 P at 1.51–1.55 Å, 1 to 2 Mo at 1.90–2.12 Å, 0 to 1 Mg at 1.98–2.58 Å


Crystal structures of MgMo2Se2S2 (±1.1 kcal/mol)

1) Cm, 128.0 Å³ per formula unit, energy above the lowest 7.0 kcal/mol; a = 8.818 Å, b = 3.243 Å, c = 9.702 Å, β = 112.7 °
   Mg (0.380, 0.500, 0.294): 2 S at 2.51 Å, 3 Se at 2.69–2.87 Å
   Mo (0.659, 0.000, 0.930): 5 S at 2.39–2.68 Å, 1 Se at 2.46 Å
   Mo (0.669, 0.500, 0.648): 1 S at 2.38 Å, 5 Se at 2.46–2.62 Å
   Se (0.140, 0.500, 0.427): 2 Mo at 2.62 Å, 3 Mg at 2.69–2.87 Å
   Se (0.467, 0.000, 0.667): 4 Mo at 2.46–2.57 Å
   S (0.346, 0.000, 0.905): 4 Mo at 2.38–2.68 Å
   S (0.171, 0.000, 0.129): 2 Mo at 2.49 Å, 2 Mg at 2.51 Å
2) P1, 140.2 Å³ per formula unit, energy above the lowest 0.0 kcal/mol; a = 3.219 Å, b = 3.220 Å, c = 15.618 Å, α = 89.8 °, β = 89.8 °, γ = 60.0 °
   Mg (0.184, 0.192, 0.240): 1 S at 2.67 Å, 1 Se at 2.84 Å
   Mo (0.524, 0.525, 0.970): 6 S at 2.41 Å
   Mo (0.855, 0.859, 0.530): 6 Se at 2.51 Å
   Se (0.187, 0.192, 0.638): 3 Mo at 2.51 Å
   Se (0.190, 0.193, 0.422): 3 Mo at 2.51 Å, 1 Mg at 2.84 Å
   S (0.189, 0.191, 0.069): 3 Mo at 2.42 Å, 1 Mg at 2.67 Å
   S (0.193, 0.192, 0.871): 3 Mo at 2.41 Å